# Average Na voltages between lowest structures, 0 K (calculated, ±0.12 V)

{"composition without Na": "FeS2", "step": "FeS2 to Na3Fe2S4", "Na per unit of it": "0 to 1.5", "voltage against Na metal (V)": "1.80"}

---

# Average Na voltages between lowest structures, 0 K (±0.14 V)

| composition without Na | step | Na per unit of it | voltage against Na metal (V) |
| --- | --- | --- | --- |
| Mo3Se4 | NaMo6Se8 to NaMo3Se4 | 0.5 to 1 | 1.49 |
| NbSe2 | NbSe2 to NaNbSe2 | 0 to 1 | 1.89 |
| Nb3Se4 | Nb3Se4 to NaNb6Se8 | 0 to 0.5 | 1.36 |
| TaSe2 | TaSe2 to Na2Ta3Se6 | 0 to 0.67 | 1.84 |

---

- Cu3Te2: step Cu3Te2 to NaCu3Te2, Na per unit of it 0 to 1, voltage against Na metal 1.64 V
- Nb3Te4: step Nb3Te4 to NaNb6Te8, Na per unit of it 0 to 0.5, voltage against Na metal 1.07 V